Crystal structures (computed, machine-learned potential, ±0.05 eV/atom)

### Y7HoO12
Space group I2_12_12_1 (No. 24), 80 atoms in the conventional cell
Cell: a = 10.571 Å, b = 10.571 Å, c = 10.571 Å
Y ×4 at 0.5000 0.2500 0.5326; neighbours 6 O at 2.24–2.32 Å
Y ×8 at 0.2500 0.7499 0.2500; neighbours 6 O at 2.27 Å
Y ×4 at 0.9676 0.5000 0.2500; neighbours 6 O at 2.24–2.32 Å
Y ×4 at 0.7500 0.5325 0.5000; neighbours 6 O at 2.24–2.33 Å
Y ×4 at 0.7500 0.0325 0.5000; neighbours 6 O at 2.24–2.32 Å
Y ×4 at 0.4675 0.5000 0.2500; neighbours 6 O at 2.24–2.33 Å
Ho ×4 at 0.0000 0.7500 0.5325; neighbours 6 O at 2.23–2.32 Å
O ×8 at 0.8482 0.3801 0.3905; neighbours 4 Y at 2.24–2.32 Å
O ×8 at 0.8802 0.3905 0.8484; neighbours 3 Y at 2.24–2.28 Å, 1 Ho at 2.32 Å
O ×8 at 0.8801 0.8906 0.1518; neighbours 4 Y at 2.24–2.32 Å
O ×8 at 0.8906 0.1517 0.6199; neighbours 4 Y at 2.24–2.32 Å
O ×8 at 0.8909 0.6520 0.3803; neighbours 1 Ho at 2.23 Å, 3 Y at 2.27–2.33 Å
O ×8 at 0.1514 0.3798 0.8908; neighbours 3 Y at 2.24–2.33 Å, 1 Ho at 2.26 Å
Volume 295.3 Å³ per formula unit, formation energy -3.982 eV/atom

### NaAu3Si
Space group Pa-3 (No. 205), 40 atoms in the conventional cell
Cell: a = 8.848 Å
Na ×8 at 0.0963 0.0963 0.0963; neighbours 1 Na at 2.95 Å, 12 Au at 3.02–3.29 Å, 3 Si at 3.17 Å
Si ×8 at 0.1180 0.8820 0.3820; neighbours 6 Au at 2.44–2.60 Å, 3 Na at 3.17 Å
Au ×24 at 0.5911 0.7266 0.3656; neighbours 2 Si at 2.44–2.60 Å, 6 Au at 2.85–3.03 Å, 4 Na at 3.02–3.29 Å
Volume 86.6 Å³ per formula unit, formation energy -0.172 eV/atom
Same arrangement of atoms: NaAu3Ge

### Ba3NdIr2O9
Space group C2/c (No. 15), 60 atoms in the conventional cell
Cell: a = 5.905 Å, b = 10.217 Å, c = 14.738 Å, β = 90.81 °
Ba ×4 at 0.5000 0.4988 0.7500; neighbours 12 O at 2.85–3.12 Å
Ba ×8 at 0.5039 0.8335 0.5973; neighbours 12 O at 2.79–3.29 Å
Nd ×4 at 0.0000 0.0000 0.5000; neighbours 6 O at 2.25 Å
Ir ×8 at 0.5075 0.1664 0.6660; neighbours 6 O at 1.94–2.04 Å, 1 Ir at 2.48 Å
O ×8 at 0.5152 0.3227 0.5908; neighbours 1 Ir at 1.95 Å, 1 Nd at 2.25 Å, 4 Ba at 2.89–3.20 Å
O ×8 at 0.7491 0.0890 0.5955; neighbours 1 Ir at 1.94 Å, 1 Nd at 2.25 Å, 4 Ba at 2.85–3.29 Å
O ×4 at 0.5000 0.0079 0.7500; neighbours 2 Ir at 2.04 Å, 4 Ba at 2.87–2.95 Å
O ×8 at 0.7169 0.0897 0.9160; neighbours 1 Ir at 1.95 Å, 1 Nd at 2.26 Å, 4 Ba at 2.93–3.12 Å
O ×8 at 0.7375 0.2449 0.7548; neighbours 2 Ir at 2.04 Å, 4 Ba at 2.79–2.96 Å
Volume 222.3 Å³ per formula unit, formation energy -2.333 eV/atom

### Pb3TeCl4O3
Space group Pna2_1 (No. 33), 44 atoms in the conventional cell
Cell: a = 7.355 Å, b = 15.842 Å, c = 8.460 Å
Te ×4 at 0.1589 0.4791 0.0761; neighbours 3 O at 1.87–1.89 Å
Pb ×4 at 0.7091 0.5227 0.1453; neighbours 3 O at 2.33–2.50 Å, 5 Cl at 2.92–3.50 Å
Pb ×4 at 0.9583 0.3075 0.8684; neighbours 2 O at 2.41–2.97 Å, 5 Cl at 2.77–3.07 Å
Pb ×4 at 0.9463 0.3155 0.3643; neighbours 2 O at 2.38–2.42 Å, 6 Cl at 2.81–3.52 Å
Cl ×4 at 0.6034 0.3942 0.3752; neighbours 4 Pb at 2.81–3.52 Å
Cl ×4 at 0.6385 0.3997 0.8585; neighbours 3 Pb at 2.77–3.36 Å
Cl ×4 at 0.7562 0.2162 0.6172; neighbours 5 Pb at 2.97–3.17 Å
Cl ×4 at 0.7596 0.2159 0.1150; neighbours 4 Pb at 2.93–3.16 Å
O ×4 at 0.9559 0.4181 0.1520; neighbours 1 Te at 1.89 Å, 3 Pb at 2.42–2.97 Å
O ×4 at 0.0112 0.5748 0.0530; neighbours 1 Te at 1.88 Å, 2 Pb at 2.38–2.50 Å
O ×4 at 0.1336 0.4362 0.8709; neighbours 1 Te at 1.87 Å, 2 Pb at 2.33–2.41 Å
Volume 246.4 Å³ per formula unit, formation energy -1.252 eV/atom

### La2C2Cl
Space group C2/c (No. 15), 20 atoms in the conventional cell
Cell: a = 14.798 Å, b = 4.164 Å, c = 6.811 Å, β = 101.75 °
La ×8 at 0.1473 0.6930 0.6510; neighbours 5 C at 2.40–2.84 Å, 3 Cl at 3.14–3.23 Å
C ×8 at 0.2782 0.6376 0.9731; neighbours 1 C at 1.35 Å, 5 La at 2.40–2.84 Å
Cl ×4 at 0.0000 0.7910 0.2500; neighbours 6 La at 3.14–3.23 Å
Volume 102.7 Å³ per formula unit, formation energy -1.079 eV/atom

### MgPb2Bi2V2O10
Space group C2 (No. 5), 34 atoms in the conventional cell
Cell: a = 14.312 Å, b = 5.905 Å, c = 7.018 Å, β = 111.37 °
Mg ×2 at 0.0000 0.1104 0.0000; neighbours 4 O at 1.94–1.97 Å
V ×4 at 0.8105 0.9555 0.8327; neighbours 4 O at 1.68–1.88 Å
Bi ×4 at 0.9668 0.5857 0.2362; neighbours 4 O at 2.11–2.30 Å
Pb ×4 at 0.8612 0.0893 0.4365; neighbours 7 O at 2.34–2.89 Å
O ×2 at 0.5000 0.8304 0.5000; neighbours 2 Bi at 2.30 Å, 2 Pb at 2.35 Å
O ×2 at 0.0000 0.7895 0.5000; neighbours 2 Bi at 2.11 Å, 2 Pb at 2.58 Å
O ×4 at 0.8175 0.4958 0.1991; neighbours 1 V at 1.78 Å, 1 Bi at 2.12 Å, 1 Pb at 2.86 Å
O ×4 at 0.6708 0.2443 0.3102; neighbours 1 V at 1.68 Å, 2 Pb at 2.70–2.85 Å
O ×4 at 0.5899 0.4278 0.9050; neighbours 1 V at 1.88 Å, 1 Mg at 1.97 Å, 1 Bi at 2.27 Å, 1 Pb at 2.89 Å
O ×4 at 0.6201 0.6936 0.2297; neighbours 1 V at 1.86 Å, 1 Mg at 1.94 Å, 1 Pb at 2.34 Å
Volume 276.2 Å³ per formula unit, formation energy -1.722 eV/atom

### CrCo2Sb
Space group Fm-3m (No. 225), 16 atoms in the conventional cell
Cell: a = 5.991 Å
Cr ×4 at 0.0000 0.5000 0.0000; neighbours 8 Co at 2.59 Å, 6 Sb at 3.00 Å
Co ×8 at 0.2500 0.7500 0.7500; neighbours 4 Cr at 2.59 Å, 4 Sb at 2.59 Å, 6 Co at 3.00 Å
Sb ×4 at 0.0000 0.0000 0.0000; neighbours 8 Co at 2.59 Å, 6 Cr at 3.00 Å
Volume 53.8 Å³ per formula unit, formation energy 0.002 eV/atom
Same arrangement of atoms: WRu2Zn, LiPd2Sn, ScRu2Sn, Ta2MoIr

### CdPd2O3
Space group P4/mmm (No. 123), 6 atoms in the conventional cell
Cell: a = 4.499 Å, c = 4.186 Å
Cd ×1 at 0.0000 0.0000 0.0000; neighbours 6 O at 2.09–2.25 Å
Pd ×2 at 0.5000 0.0000 0.5000; neighbours 4 O at 2.09–2.25 Å
O ×2 at 0.5000 0.0000 0.0000; neighbours 2 Pd at 2.09 Å, 2 Cd at 2.25 Å
O ×1 at 0.0000 0.0000 0.5000; neighbours 2 Cd at 2.09 Å, 4 Pd at 2.25 Å
Volume 84.7 Å³ per formula unit, formation energy -0.225 eV/atom

---

MgEuAg
Space group Pnma (No. 62), 12 atoms in the conventional cell
Cell: a = 7.715 Å, b = 4.624 Å, c = 8.871 Å
Eu ×4 at 0.0333 0.7500 0.3229
Mg ×4 at 0.1379 0.7500 0.9396
Ag ×4 at 0.2740 0.7500 0.6237
Volume 79.1 Å³ per formula unit, formation energy -0.240 eV/atom

Ho4Ir
Space group P-1 (No. 2), 10 atoms in the conventional cell
Cell: a = 6.378 Å, b = 6.854 Å, c = 7.173 Å, α = 67.00 °, β = 71.18 °, γ = 84.54 °
Ho ×2 at 0.6865 0.3258 0.9271
Ho ×2 at 0.8411 0.8375 0.9424
Ho ×2 at 0.7478 0.8643 0.4921
Ho ×2 at 0.2380 0.5944 0.6052
Ir ×2 at 0.5210 0.0808 0.7582
Volume 136.5 Å³ per formula unit, formation energy -0.350 eV/atom

K2PdN2Cl2O4
Space group P-1 (No. 2), 11 atoms in the conventional cell
Cell: a = 4.917 Å, b = 6.869 Å, c = 7.311 Å, α = 67.97 °, β = 75.18 °, γ = 86.01 °
K ×2 at 0.7828 0.3335 0.3295
Pd ×1 at 0.5000 0.0000 0.0000
N ×2 at 0.7191 0.2760 0.8589
Cl ×2 at 0.6813 0.9186 0.7139
O ×2 at 0.8904 0.3175 0.9370
O ×2 at 0.3158 0.5986 0.3035
Volume 221.2 Å³ per formula unit, formation energy -0.982 eV/atom

KMgN
Space group Pnma (No. 62), 12 atoms in the conventional cell
Cell: a = 10.135 Å, b = 3.858 Å, c = 6.564 Å
K ×4 at 0.6577 0.2500 0.5498
Mg ×4 at 0.5474 0.2500 0.1026
N ×4 at 0.9325 0.2500 0.6768
Volume 64.2 Å³ per formula unit, formation energy -0.196 eV/atom

NaLiV2O6
Space group C2/c (No. 15), 40 atoms in the conventional cell
Cell: a = 10.101 Å, b = 8.971 Å, c = 5.808 Å, β = 109.48 °
Na ×4 at 0.5000 0.7919 0.7500
Li ×4 at 0.5000 0.4154 0.7500
V ×8 at 0.7115 0.9072 0.2557
O ×8 at 0.1148 0.0944 0.6450
O ×8 at 0.3577 0.9994 0.5348
O ×8 at 0.6499 0.2634 0.7060
Volume 124.0 Å³ per formula unit, formation energy -2.420 eV/atom

Na4PbSi2Se6
Space group C2 (No. 5), 26 atoms in the conventional cell
Cell: a = 7.004 Å, b = 12.106 Å, c = 7.883 Å, β = 107.34 °
Na ×2 at 0.5000 0.9973 0.0000
Na ×2 at 0.5000 0.3266 0.0000
Na ×2 at 0.5000 0.6756 0.0000
Na ×2 at 0.5000 0.1660 0.5000
Si ×4 at 0.9498 0.0002 0.3456
Pb ×2 at 0.5000 0.8350 0.5000
Se ×4 at 0.2269 0.0018 0.2525
Se ×4 at 0.7667 0.8440 0.2538
Se ×4 at 0.7604 0.1537 0.2514
Volume 319.0 Å³ per formula unit, formation energy -0.987 eV/atom

Cd3CuCr8S16
Space group R3m (No. 160), 84 atoms in the conventional cell
Cell: a = 7.164 Å, c = 35.006 Å
Cr ×9 at 0.8344 0.1656 0.7311
Cr ×9 at 0.1681 0.8319 0.8944
Cr ×3 at 0.0000 0.0000 0.8104
Cr ×3 at 0.3333 0.6667 0.9795
Cd ×3 at 0.6667 0.3333 0.9589
Cd ×3 at 0.0000 0.0000 0.9999
Cd ×3 at 0.6667 0.3333 0.8340
Cu ×3 at 0.3333 0.6667 0.7915
S ×9 at 0.5199 0.4801 0.6907
S ×9 at 0.8538 0.1462 0.8557
S ×3 at 0.6667 0.3333 0.7643
S ×3 at 0.0000 0.0000 0.9294
S ×9 at 0.1563 0.8437 0.7698
S ×9 at 0.4801 0.5199 0.9345
S ×3 at 0.0000 0.0000 0.6962
S ×3 at 0.3333 0.6667 0.8573
Volume 518.7 Å³ per formula unit, formation energy -0.875 eV/atom
Same arrangement of atoms: CuMn3Fe8O16, Zn3MnCr8Se16, NiCr8Fe3S16, Zn3Cr8FeSe16

Pd2AuCd
Space group Fm-3m (No. 225), 16 atoms in the conventional cell
Cell: a = 6.348 Å
Cd ×4 at 0.0000 0.0000 0.5000
Pd ×8 at 0.2500 0.2500 0.7500
Au ×4 at 0.0000 0.0000 0.0000
Volume 64.0 Å³ per formula unit, formation energy -0.357 eV/atom
Same arrangement of atoms: MnRh2Al, MgIr2Al, Lu2RuCu, LiAg2Sn